Crystal structure (calculated, machine-learned potential, ±0.03 eV per atom)

Ce2Te7Br2O17
Space group P2/c (No. 13), 56 atoms in the conventional cell
Cell: a = 9.708 Å, b = 5.377 Å, c = 20.220 Å, β = 111.25 °
Ce ×4 at 0.0049 0.8640 0.4085; neighbours 8 O at 2.13–2.53 Å
Te ×4 at 0.2879 0.3963 0.4106; neighbours 4 O at 1.85–2.25 Å
Te ×2 at 0.0000 0.5567 0.2500; neighbours 4 O at 1.87–2.09 Å
Te ×4 at 0.2660 0.6752 0.5800; neighbours 4 O at 1.86–2.22 Å
Te ×4 at 0.6729 0.0160 0.2440; neighbours 4 O at 1.85–2.40 Å
Br ×4 at 0.5298 0.8350 0.4207
O ×4 at 0.1583 0.6352 0.3499; neighbours 2 Te at 1.90–2.09 Å, 1 Ce at 2.53 Å
O ×4 at 0.1390 0.4310 0.5891; neighbours 1 Te at 1.86 Å, 1 Ce at 2.13 Å
O ×4 at 0.7875 0.1219 0.3368; neighbours 2 Te at 1.89–2.22 Å, 1 Ce at 2.50 Å
O ×4 at 0.2230 0.5922 0.4775; neighbours 2 Te at 1.99–2.01 Å, 1 Ce at 2.53 Å
O ×4 at 0.1410 0.1632 0.4002; neighbours 1 Te at 1.85 Å, 1 Ce at 2.13 Å
O ×4 at 0.1160 0.9023 0.5326; neighbours 1 Te at 1.88 Å, 2 Ce at 2.32–2.35 Å
O ×4 at 0.9010 0.7884 0.2855; neighbours 2 Te at 1.87–2.40 Å, 1 Ce at 2.36 Å
O ×2 at 0.5000 0.1944 0.2500; neighbours 2 Te at 1.97 Å
O ×4 at 0.7253 0.2751 0.1980; neighbours 2 Te at 1.85–2.25 Å
Volume 491.9 Å³ per formula unit, formation energy -46.08 eV per formula unit